Crystal structure (calculated, ±3 kJ/mol per atom)

### Ho7FeI12
Space group P1 (No. 1), 20 atoms in the conventional cell
Cell: a = 8.595 Å, b = 9.521 Å, c = 11.171 Å, α = 114.96 °, β = 101.17 °, γ = 103.05 °
Ho ×1 at 0.5620 0.8297 0.0405; neighbours 5 I at 3.09–3.40 Å
Ho ×1 at 0.3319 0.6102 0.1874; neighbours 5 I at 2.98–3.19 Å
Ho ×1 at 0.1905 0.4539 0.7772; neighbours 5 I at 2.99–3.23 Å
Ho ×1 at 0.6198 0.4775 0.7820; neighbours 4 I at 2.97–3.18 Å
Ho ×1 at 0.0832 0.9005 0.0572; neighbours 6 I at 2.97–3.10 Å
Ho ×1 at 0.7517 0.5949 0.1822; neighbours 5 I at 2.99–3.17 Å
Ho ×1 at 0.3780 0.2406 0.9284; neighbours 4 I at 2.99–3.45 Å
Fe ×1 at 0.4734 0.5335 0.9814
I ×1 at 0.9722 0.5310 0.9803; neighbours 5 Ho at 3.10–3.19 Å
I ×1 at 0.1070 0.6686 0.3809; neighbours 2 Ho at 3.13 Å
I ×1 at 0.9056 0.9705 0.2729; neighbours 3 Ho at 3.02–3.14 Å
I ×1 at 0.8298 0.3848 0.5827; neighbours 2 Ho at 3.10–3.17 Å
I ×1 at 0.6810 0.2297 0.1122; neighbours 3 Ho at 3.04–3.40 Å
I ×1 at 0.4081 0.9798 0.2747; neighbours 3 Ho at 3.02–3.11 Å
I ×1 at 0.6252 0.6900 0.4260; neighbours 2 Ho at 2.98 Å
I ×1 at 0.0549 0.0950 0.6922; neighbours 2 Ho at 2.99 Å
I ×1 at 0.2554 0.8274 0.8325; neighbours 4 Ho at 3.07–3.45 Å
I ×1 at 0.3287 0.3967 0.5415; neighbours 2 Ho at 2.97 Å
I ×1 at 0.7643 0.8323 0.8371; neighbours 3 Ho at 3.04–3.12 Å
I ×1 at 0.1774 0.2534 0.1307; neighbours 3 Ho at 2.97–3.09 Å
Volume 762.9 Å³ per formula unit, formation energy -2399 kJ/mol